Crystal structures (calculated, from a machine-learned potential, ±0.07 eV/atom)

BeTh3
Space group Pm-3m (No. 221), 4 atoms in the conventional cell
Cell: a = 4.776 Å
Th ×3 at 0.0000 0.5000 0.5000
Be ×1 at 0.0000 0.0000 0.0000
Volume 109.0 Å³ per formula unit, formation energy 0.295 eV/atom
Same arrangement of atoms: Pr3Al, Tm3P, DyTh3, Ce3Gd

---

Na2ZnHfSiS2O12
Space group Cc (No. 9), 228 atoms in the conventional cell
Cell: a = 15.372 Å, b = 8.787 Å, c = 22.310 Å, β = 90.23 °
Na ×4 at 0.8228 0.1943 0.7729
Na ×4 at 0.9762 0.6854 0.4166
Na ×4 at 0.5162 0.1686 0.0981
Na ×4 at 0.9153 0.9514 0.5148
Na ×4 at 0.6684 0.9922 0.1765
Na ×4 at 0.8202 0.5365 0.8434
Hf ×4 at 0.9968 0.0036 0.3526
Hf ×4 at 0.6688 0.9908 0.0204
Hf ×4 at 0.8430 0.5080 0.6864
Zn ×4 at 0.5170 0.4964 0.6500
Zn ×4 at 0.6561 0.0134 0.3186
Zn ×4 at 0.8315 0.4476 0.9822
Si ×4 at 0.5082 0.7918 0.7454
Si ×4 at 0.8066 0.8593 0.4087
Si ×4 at 0.9812 0.3276 0.0775
S ×4 at 0.8699 0.8476 0.7480
S ×4 at 0.6550 0.3597 0.7460
S ×4 at 0.6693 0.3059 0.4146
S ×4 at 0.5192 0.8592 0.4215
S ×4 at 0.8218 0.7575 0.0814
S ×4 at 0.6885 0.3337 0.0823
O ×4 at 0.5085 0.6948 0.6848
O ×4 at 0.9451 0.8542 0.7100
O ×4 at 0.6249 0.4043 0.6873
O ×4 at 0.9848 0.8217 0.3030
O ×4 at 0.5998 0.5795 0.2945
O ×4 at 0.8987 0.1326 0.3116
O ×4 at 0.6868 0.2279 0.3589
O ×4 at 0.5522 0.9703 0.3780
O ×4 at 0.7526 0.9108 0.3514
O ×4 at 0.6537 0.8057 0.9640
O ×4 at 0.7642 0.0757 0.9713
O ×4 at 0.5679 0.1197 0.9790
O ×4 at 0.8013 0.6363 0.0405
O ×4 at 0.7302 0.3585 0.0255
O ×4 at 0.9343 0.3495 0.0135
O ×4 at 0.8160 0.2979 0.6447
O ×4 at 0.9280 0.5709 0.6290
O ×4 at 0.7421 0.6187 0.6338
O ×4 at 0.9063 0.1749 0.5705
O ×4 at 0.9852 0.8492 0.5918
O ×4 at 0.6026 0.5997 0.5833
O ×4 at 0.5844 0.3882 0.4102
O ×4 at 0.5360 0.7027 0.4017
O ×4 at 0.9064 0.9382 0.4092
O ×4 at 0.5936 0.1071 0.2551
O ×4 at 0.6620 0.8051 0.2506
O ×4 at 0.8028 0.0434 0.2327
O ×4 at 0.7549 0.8802 0.0782
O ×4 at 0.6768 0.1625 0.0889
O ×4 at 0.5756 0.9162 0.0767
O ×4 at 0.7381 0.5898 0.9291
O ×4 at 0.8261 0.3215 0.9081
O ×4 at 0.9268 0.6158 0.9302
O ×4 at 0.9197 0.4013 0.7432
O ×4 at 0.8320 0.6909 0.7468
O ×4 at 0.7442 0.4261 0.7549
Volume 251.1 Å³ per formula unit, formation energy -2.328 eV/atom

Polymorphs of ThBr4 (±0.8 kcal/mol)

A) I4_1/a, 153.0 Å³ per formula unit, energy above the lowest 0.0 kcal/mol; a = 6.713 Å, c = 13.580 Å; origin choice 2
   Th (0.000, 0.250, 0.125): 8 Br at 2.91–3.01 Å
   Br (0.223, 0.589, 0.050): 2 Th at 2.91–3.01 Å
B) I4_1/amd, 157.4 Å³ per formula unit, energy above the lowest 1.9 kcal/mol; a = 8.918 Å, c = 7.915 Å; origin choice 2
   Th (0.000, 0.750, 0.125): 8 Br at 2.87–3.07 Å
   Br (0.500, 0.064, 0.298): 2 Th at 2.87–3.07 Å

Lowest-energy products of mixtures of solids, 0 K

ThBr4 + PdBr2: no products of lower energy found
AgBr + MnBr2: no products of lower energy found
Tm2S3 + Ir2S3: no products of lower energy found
SmF3 + MnF4: no products of lower energy found
BeO + ZnO: no products of lower energy found
EuI2 + ZrI4: no products of lower energy found